# Relaxed crystal structure (calculated, from a machine-learned potential, ±0.03 eV/atom)

ScTaSiS2O12
Space group Cc (No. 9), 204 atoms in the conventional cell
Cell: a = 15.156 Å, b = 8.747 Å, c = 22.388 Å, β = 90.18 °
Sc ×4 at 0.5039 0.4911 0.6377
Sc ×4 at 0.6670 0.0012 0.3087
Sc ×4 at 0.8311 0.4909 0.9747
Ta ×4 at 0.5089 0.4980 0.3556
Ta ×4 at 0.6651 0.9848 0.0243
Ta ×4 at 0.8354 0.5067 0.6908
Si ×4 at 0.6438 0.3582 0.7475
Si ×4 at 0.6682 0.2900 0.4142
Si ×4 at 0.9757 0.3593 0.0843
S ×4 at 0.9902 0.2817 0.7501
S ×4 at 0.8620 0.8567 0.7473
S ×4 at 0.5288 0.8513 0.4182
S ×4 at 0.8118 0.8745 0.4163
S ×4 at 0.8288 0.7811 0.0821
S ×4 at 0.6948 0.3422 0.0829
O ×4 at 0.9927 0.1931 0.6964
O ×4 at 0.8957 0.9072 0.6906
O ×4 at 0.5843 0.4054 0.6932
O ×4 at 0.9711 0.8174 0.3030
O ×4 at 0.6007 0.5520 0.3076
O ×4 at 0.9270 0.1298 0.2959
O ×4 at 0.6823 0.1790 0.3603
O ×4 at 0.5609 0.9251 0.3652
O ×4 at 0.7479 0.8714 0.3683
O ×4 at 0.6532 0.8189 0.9756
O ×4 at 0.7744 0.0528 0.9703
O ×4 at 0.5921 0.1286 0.9689
O ×4 at 0.8299 0.6982 0.0269
O ×4 at 0.7218 0.4298 0.0315
O ×4 at 0.9102 0.4098 0.0339
O ×4 at 0.8179 0.3223 0.6346
O ×4 at 0.9351 0.5727 0.6476
O ×4 at 0.7529 0.6233 0.6353
O ×4 at 0.9056 0.1249 0.5898
O ×4 at 0.9978 0.8166 0.5857
O ×4 at 0.6037 0.6292 0.5975
O ×4 at 0.5687 0.3725 0.4064
O ×4 at 0.5242 0.6821 0.4089
O ×4 at 0.8892 0.9689 0.3989
O ×4 at 0.5691 0.1301 0.2596
O ×4 at 0.6520 0.8168 0.2612
O ×4 at 0.7815 0.0633 0.2611
O ×4 at 0.7483 0.8813 0.0821
O ×4 at 0.7064 0.1770 0.0715
O ×4 at 0.5708 0.9552 0.0729
O ×4 at 0.7393 0.5830 0.9246
O ×4 at 0.8415 0.2791 0.9295
O ×4 at 0.9420 0.5959 0.9332
O ×4 at 0.9122 0.3865 0.7472
O ×4 at 0.8414 0.6886 0.7437
O ×4 at 0.7405 0.4379 0.7364
Volume 247.3 Å³ per formula unit, formation energy −2.455 eV/atom